# Crystal structures (computed, ±0.05 eV per atom)

Ca3FeN3
Space group P6_3/m (No. 176), 14 atoms in the conventional cell
Cell: a = 7.179 Å, c = 4.960 Å
Ca ×6; neighbours 5 N at 2.45–2.62 Å
Fe ×2; neighbours 3 N at 1.79 Å
N ×6; neighbours 1 Fe at 1.79 Å, 5 Ca at 2.45–2.62 Å
Volume 110.7 Å³ per formula unit, formation energy -5.28 eV per formula unit
Same arrangement of atoms: Sr3NiN3, Sr3RuN3, Ca3RhN3, Ca3CoN3

Ca6FeN5
Space group Cmcm (No. 63), 48 atoms in the conventional cell
Cell: a = 10.690 Å, b = 6.270 Å, c = 12.193 Å
Ca ×8; neighbours 5 N at 2.42–2.65 Å
Ca ×16; neighbours 5 N at 2.39–2.81 Å
Fe ×4; neighbours 3 N at 1.81 Å
N ×8; neighbours 1 Fe at 1.81 Å, 6 Ca at 2.49–2.81 Å
N ×8; neighbours 6 Ca at 2.39–2.42 Å
N ×4; neighbours 1 Fe at 1.81 Å, 6 Ca at 2.52–2.71 Å
Volume 204.3 Å³ per formula unit, formation energy -9.75 eV per formula unit

NaCaFe3P4O16
Space group Pbca (No. 61), 200 atoms in the conventional cell
Cell: a = 8.664 Å, b = 29.090 Å, c = 9.390 Å
Na ×8; neighbours 8 O at 2.35–2.96 Å
Ca ×8; neighbours 8 O at 2.36–2.57 Å
Fe ×8; neighbours 5 O at 1.91–1.98 Å
Fe ×8; neighbours 6 O at 1.96–2.08 Å
Fe ×8; neighbours 5 O at 1.91–2.00 Å
P ×8; neighbours 4 O at 1.50–1.56 Å
P ×8; neighbours 4 O at 1.51–1.57 Å
P ×8; neighbours 4 O at 1.52 Å
P ×8; neighbours 4 O at 1.53 Å
O ×8; neighbours 1 P at 1.53 Å, 1 Fe at 1.97 Å, 1 Ca at 2.44 Å
O ×8; neighbours 1 P at 1.54 Å, 1 Fe at 2.08 Å, 1 Ca at 2.36 Å
O ×8; neighbours 1 P at 1.50 Å, 1 Fe at 1.91 Å
O ×8; neighbours 1 P at 1.51 Å, 1 Fe at 1.98 Å, 1 Na at 2.78 Å
O ×8; neighbours 1 P at 1.53 Å, 1 Fe at 1.99 Å, 1 Ca at 2.57 Å
O ×8; neighbours 1 P at 1.57 Å, 1 Fe at 1.94 Å, 1 Ca at 2.47 Å, 1 Na at 2.72 Å
O ×8; neighbours 1 P at 1.54 Å, 1 Fe at 1.91 Å, 1 Na at 2.96 Å
O ×8; neighbours 1 P at 1.54 Å, 1 Fe at 1.91 Å, 1 Na at 2.46 Å
O ×8; neighbours 1 P at 1.54 Å, 1 Fe at 1.95 Å, 1 Na at 2.35 Å
O ×8; neighbours 1 P at 1.53 Å, 1 Fe at 1.92 Å, 1 Na at 2.43 Å
O ×8; neighbours 1 P at 1.53 Å, 1 Fe at 1.96 Å, 1 Na at 2.84 Å
O ×8; neighbours 1 P at 1.56 Å, 1 Fe at 1.96 Å, 1 Na at 2.43 Å, 1 Ca at 2.51 Å
O ×8; neighbours 1 P at 1.53 Å, 1 Fe at 2.00 Å, 1 Ca at 2.42 Å
O ×8; neighbours 1 P at 1.52 Å, 1 Fe at 1.96 Å, 1 Ca at 2.43 Å
O ×8; neighbours 1 P at 1.53 Å, 1 Fe at 1.99 Å
O ×8; neighbours 1 P at 1.53 Å, 1 Fe at 2.01 Å, 1 Ca at 2.49 Å
Volume 295.8 Å³ per formula unit, formation energy -61.48 eV per formula unit

Na4CaFe4P6O24
Space group C2 (No. 5), 78 atoms in the conventional cell
Cell: a = 12.169 Å, b = 12.446 Å, c = 6.376 Å, β = 113.85 °
Na ×4; neighbours 6 O at 2.23–2.57 Å
Na ×2; neighbours 8 O at 2.52–2.87 Å
Na ×2; neighbours 8 O at 2.30–2.96 Å
Ca ×2; neighbours 8 O at 2.31–2.92 Å
Fe ×4; neighbours 6 O at 1.93–2.16 Å
Fe ×4; neighbours 6 O at 1.95–2.16 Å
P ×2; neighbours 4 O at 1.54 Å
P ×2; neighbours 4 O at 1.53–1.55 Å
P ×4; neighbours 4 O at 1.51–1.56 Å
P ×4; neighbours 4 O at 1.49–1.57 Å
O ×4; neighbours 1 P at 1.54 Å, 1 Fe at 2.04 Å, 1 Ca at 2.32 Å, 1 Na at 2.75 Å
O ×4; neighbours 1 P at 1.53 Å, 1 Fe at 1.98 Å, 1 Na at 2.31 Å
O ×4; neighbours 1 P at 1.51 Å, 2 Na at 2.26–2.57 Å, 1 Ca at 2.31 Å
O ×4; neighbours 1 P at 1.49 Å, 3 Na at 2.23–2.42 Å
O ×4; neighbours 1 P at 1.54 Å, 1 Fe at 2.06 Å, 1 Na at 2.39 Å, 1 Ca at 2.92 Å
O ×4; neighbours 1 P at 1.55 Å, 1 Fe at 1.94 Å, 2 Na at 2.34–2.96 Å
O ×4; neighbours 1 P at 1.53 Å, 1 Fe at 1.93 Å, 1 Na at 2.52 Å
O ×4; neighbours 1 P at 1.54 Å, 1 Fe at 1.95 Å, 1 Na at 2.60 Å
O ×4; neighbours 1 P at 1.54 Å, 1 Fe at 1.98 Å, 2 Na at 2.41–2.87 Å
O ×4; neighbours 1 P at 1.55 Å, 1 Fe at 2.00 Å, 1 Ca at 2.35 Å
O ×4; neighbours 1 P at 1.56 Å, 2 Fe at 2.05–2.16 Å
O ×4; neighbours 1 P at 1.57 Å, 2 Fe at 2.06–2.16 Å
Volume 441.6 Å³ per formula unit, formation energy -96.00 eV per formula unit